# Lowest-energy products of mixtures of solids, 0 K (calculated, from a machine-learned potential)

WBr6 + 2 Y → W + 2 YBr3   -14.21 ± 0.18 eV
KBr + NiBr2: no products of lower energy found
Ag2Te + Pr2Te3 → 2 Ag + 2 PrTe2   -0.09 ± 0.3 eV
ReO2 + Pu → Re + PuO2   -6.19 ± 0.08 eV
PtCl2 + Hg → Pt + HgCl2   -1.01 ± 0.08 eV
16 CrTe3 + 24 Pu → 7 Cr + 3 Cr3Te4 + 12 Pu2Te3   -79.25 ± 1.5 eV
GeS2 + Bi: no products of lower energy found
MgTe + Os: no products of lower energy found


K2Te + CuTe = KTe + KCuTe
Formation energies (kJ/mol): K2Te -343; CuTe -25; KTe -190; KCuTe -217.
ΔE = 1×(-190) + 1×(-217) − 1×(-343) − 1×(-25) = -39 ± 14 kJ/mol

3 Ag2Se + 2 Ho = 6 Ag + Ho2Se3
Formation energies (kJ/mol): Ag2Se -41.4; Ho 0.0; Ag 0.0; Ho2Se3 -1037.9.
ΔE = 6×(0.0) + 1×(-1037.9) − 3×(-41.4) − 2×(0.0) ≈ -914 ± 40 kJ/mol


ReO2 + Au: no products of lower energy found

BaCl2 + WCl4: no products of lower energy found

Sb2O5 + 10 Li → 2 Sb + 5 Li2O
Formation energies (kcal/mol): Sb2O5 -243.3; Li 0.0; Sb 0.0; Li2O -143.6.
ΔE = 2×(0.0) + 5×(-143.6) − 1×(-243.3) − 10×(0.0) ≈ -475 ± 8 kcal/mol

InI3 + LuI3: no products of lower energy found

3 SnI4 + 4 Ce → 3 Sn + 4 CeI3
Formation energies (kcal/mol): SnI4 -49; Ce 0; Sn 0; CeI3 -157.
ΔE = 3×(0) + 4×(-157) − 3×(-49) − 4×(0) = -481 ± 9 kcal/mol

Hf3N4 + 3 Zr → Hf3N2 + Zr2N + ZrN
Formation energies (kcal/mol): Hf3N4 -284.7; Zr 0.0; Hf3N2 -181.2; Zr2N -92.3; ZrN -87.1.
ΔE = 1×(-181.2) + 1×(-92.3) + 1×(-87.1) − 1×(-284.7) − 3×(0.0) ≈ -76 ± 19 kcal/mol

Ho2Se3 + Cu: no products of lower energy found

PrBr3 + BaBr2: no products of lower energy found


NaCl + Ho: no products of lower energy found

LiBr + AuBr3: no products of lower energy found


2 RuF3 + 3 Cu -> 2 Ru + 3 CuF2
Formation energies (kcal/mol): RuF3 -152; Cu 0; Ru 0; CuF2 -129.
ΔE = 2×(0) + 3×(-129) − 2×(-152) − 3×(0) = -83 ± 5 kcal/mol

ThSe2 + Pd: no products of lower energy found


Ga2O3 + Fe: no products of lower energy found
YF3 + Nb: no products of lower energy found
2 TlF3 + 3 Fe -> 2 Tl + 3 FeF2   -6.98 ± 0.2 eV